## Lowest-energy products of mixtures of solids, 0 K (calculated, machine-learned potential)

Li2Te + Ce2Te3: no products of lower energy found
IrF3 + CaF2: no products of lower energy found
3 K2S + 2 Tb = 5 K + TbS + KTbS2   -45 ± 9 kcal/mol
MnCl2 + Cr: no products of lower energy found

* * *

## Solid-state reactions, energies at 0 K

3 Li2Te + 2 YI3 -> 6 LiI + Y2Te3   -138 ± 50 kJ/mol
Ag2Te + SrF2 -> 2 AgF + SrTe   467 ± 17 kJ/mol
K2O + 2 RbF -> 2 KF + Rb2O   5 ± 11 kJ/mol
3 CaSe + 2 GdN -> Ca3N2 + Gd2Se3   563 ± 30 kJ/mol
2 K2Te + ZrSe2 -> 2 K2Se + ZrTe2   88 ± 30 kJ/mol
LaCl3 + LuBr3 -> LaBr3 + LuCl3   6 ± 6 kJ/mol
3 NaF + LaCl3 -> 3 NaCl + LaF3   -158 ± 7 kJ/mol
3 BeS + 2 YCl3 -> 3 BeCl2 + Y2S3   131 ± 30 kJ/mol

* * *

Li2Te + CdBr2 = 2 LiBr + CdTe   -33 ± 4 kcal/mol
2 AgI + BaO = Ag2O + BaI2   8 ± 2 kcal/mol
2 YCl3 + La2S3 = Y2S3 + 2 LaCl3   -21 ± 7 kcal/mol

* * *

## Li–Te compounds (±0.7 kcal/mol per atom of the compound)

compound	Te per Li	formation energy per Li (kcal/mol)	formation energy per Te (kcal/mol)
Li2Te	0.50	-42	-83
LiTe3	3.00	-41	-14

* * *

## Solid-state reactions, energies at 0 K

3 MgTe + 2 YCl3 -> 3 MgCl2 + Y2Te3   -0.87 ± 0.4 eV
3 BaTe + 2 LaI3 -> 3 BaI2 + La2Te3   -1.55 ± 0.4 eV

* * *

3 MgTe + La2S3 = 3 MgS + La2Te3   -0.71 ± 0.3 eV
3 BaSe + Y2Te3 = 3 BaTe + Y2Se3   -0.81 ± 0.3 eV
ScCl3 + LuN = ScN + LuCl3   -0.29 ± 0.2 eV
Li3N + 3 KBr = 3 LiBr + K3N   4.98 ± 0.3 eV
3 BeTe + 2 AlN = Be3N2 + Al2Te3   0.82 ± 0.3 eV
3 SrTe + 2 ScF3 = 3 SrF2 + Sc2Te3   0.93 ± 0.4 eV
3 SrF2 + Lu2S3 = 3 SrS + 2 LuF3   0.19 ± 0.3 eV
KCl + RbF = KF + RbCl   -0.10 ± 0.03 eV
MgI2 + SrS = MgS + SrI2   -0.60 ± 0.11 eV
2 Y2Te3 + 3 HfSe2 = 2 Y2Se3 + 3 HfTe2   -0.23 ± 0.6 eV